## Crystal structures (computed, ±1.2 kcal/mol per atom)

KAuO2
Space group Cmcm (No. 63), 16 atoms in the conventional cell
Cell: a = 4.096 Å, b = 12.027 Å, c = 5.958 Å
K ×4 at 0.0000 0.7906 0.2500; neighbours 6 O at 2.64–2.78 Å
Au ×4 at 0.5000 0.9972 0.7500; neighbours 4 O at 2.00 Å
O ×8 at 0.5000 0.8892 0.4945; neighbours 2 Au at 2.00 Å, 3 K at 2.64–2.78 Å
Volume 73.4 Å³ per formula unit, formation energy −80 kcal/mol

Ta5Sb4
Space group I4/m (No. 87), 18 atoms in the conventional cell
Cell: a = 10.207 Å, c = 3.396 Å
Ta ×8 at 0.5452 0.8449 0.5000; neighbours 5 Sb at 2.84–3.05 Å, 8 Ta at 2.89–3.55 Å
Ta ×2 at 0.5000 0.5000 0.5000; neighbours 8 Sb at 2.85 Å, 6 Ta at 3.40–3.55 Å
Sb ×8 at 0.8226 0.8620 0.5000; neighbours 7 Ta at 2.84–3.05 Å, 4 Sb at 3.21–3.24 Å
Volume 176.9 Å³ per formula unit, formation energy −5 kcal/mol
Same arrangement of atoms: Nb5Sb4

## Crystal structures (±5 kJ/mol per atom)

ZrWN3
Space group P-1 (No. 2), 20 atoms in the conventional cell
Cell: a = 5.601 Å, b = 6.355 Å, c = 7.749 Å, α = 108.05 °, β = 97.91 °, γ = 90.91 °
Zr ×2; neighbours 6 N at 2.04–2.58 Å
Zr ×2; neighbours 6 N at 2.07–2.50 Å
W ×2; neighbours 6 N at 1.89–2.90 Å, 1 W at 2.64 Å
W ×2; neighbours 5 N at 1.84–2.12 Å, 1 W at 2.75 Å
N ×2; neighbours 3 W at 1.93–2.90 Å, 1 Zr at 2.07 Å
N ×2; neighbours 1 W at 1.89 Å, 2 Zr at 2.04–2.13 Å
N ×2; neighbours 2 W at 1.84–2.25 Å, 2 Zr at 2.31–2.50 Å
N ×2; neighbours 1 W at 2.08 Å, 3 Zr at 2.14–2.20 Å
N ×2; neighbours 2 W at 1.91–2.12 Å, 2 Zr at 2.23–2.58 Å
N ×2; neighbours 2 W at 1.97–2.15 Å, 2 Zr at 2.14–2.24 Å
Volume 64.8 Å³ per formula unit, formation energy -362 kJ/mol

---

SrCaMg6O8
Space group P4/mmm (No. 123), 16 atoms in the conventional cell
Cell: a = 4.505 Å, c = 8.759 Å
Sr ×1; neighbours 6 O at 2.25–2.40 Å
Ca ×1; neighbours 6 O at 2.25–2.34 Å
Mg ×1; neighbours 6 O at 2.04–2.25 Å
Mg ×1; neighbours 6 O at 1.98–2.25 Å
Mg ×4; neighbours 6 O at 2.03–2.35 Å
O ×2; neighbours 5 Mg at 2.04–2.25 Å, 1 Ca at 2.34 Å
O ×2; neighbours 5 Mg at 1.98–2.25 Å, 1 Sr at 2.40 Å
O ×2; neighbours 2 Sr at 2.25 Å, 2 Ca at 2.25 Å, 2 Mg at 2.35 Å
O ×2; neighbours 6 Mg at 2.03–2.25 Å
Volume 177.8 Å³ per formula unit, formation energy -4515 kJ/mol

---

YFe2O4
Space group C2/c (No. 15), 28 atoms in the conventional cell
Cell: a = 6.723 Å, b = 9.657 Å, c = 5.882 Å, β = 124.72 °
Y ×4; neighbours 8 O at 2.22–2.60 Å
Fe ×4; neighbours 6 O at 2.03–2.05 Å
Fe ×4; neighbours 6 O at 1.99–2.25 Å
O ×8; neighbours 3 Fe at 2.03–2.25 Å, 2 Y at 2.22–2.57 Å
O ×8; neighbours 3 Fe at 1.99–2.25 Å, 2 Y at 2.22–2.60 Å
Volume 78.5 Å³ per formula unit, formation energy -1623 kJ/mol

---

MgZn2Ti4O10
Space group P1 (No. 1), 17 atoms in the conventional cell
Cell: a = 3.697 Å, b = 5.414 Å, c = 11.216 Å, α = 90.02 °, β = 91.05 °, γ = 108.56 °
Mg ×1; neighbours 5 O at 1.97–2.21 Å
Ti ×1; neighbours 5 O at 1.68–2.06 Å
Ti ×1; neighbours 5 O at 1.68–1.98 Å
Ti ×1; neighbours 5 O at 1.83–2.00 Å, 1 Ti at 2.86 Å
Ti ×1; neighbours 5 O at 1.76–2.07 Å, 1 Ti at 2.86 Å
Zn ×1; neighbours 5 O at 1.97–2.19 Å
Zn ×1; neighbours 2 O at 2.01–2.14 Å
O ×1; neighbours 2 Ti at 1.98–1.99 Å, 2 Mg at 2.08–2.10 Å
O ×1; neighbours 2 Ti at 1.95–2.01 Å, 2 Zn at 2.09–2.19 Å
O ×1; neighbours 3 Ti at 1.95 Å
O ×1; neighbours 3 Ti at 1.96–2.06 Å, 1 Mg at 2.21 Å
O ×1; neighbours 3 Ti at 2.00–2.07 Å, 1 Zn at 2.13 Å
O ×1; neighbours 3 Ti at 1.86–2.05 Å
O ×1; neighbours 1 Ti at 1.76 Å, 2 Zn at 2.04–2.14 Å
O ×1; neighbours 1 Ti at 1.83 Å, 1 Zn at 2.01 Å, 1 Mg at 2.03 Å
O ×1; neighbours 1 Ti at 1.68 Å, 1 Mg at 1.97 Å
O ×1; neighbours 1 Ti at 1.68 Å, 1 Zn at 1.97 Å
Volume 212.8 Å³ per formula unit, formation energy -4425 kJ/mol